## Lowest-energy products of mixtures of solids, 0 K (calculated)

SnI4 + 2 Pb = Sn + 2 PbI2
Formation energies (eV): SnI4 -2.12; Pb 0.00; Sn 0.00; PbI2 -1.81.
ΔE = 1×(0.00) + 2×(-1.81) − 1×(-2.12) − 2×(0.00) = -1.50 ± 0.14 eV

3 Nd2Se3 + P2Se5 = 6 NdSe2 + 2 PSe
Formation energies (eV): Nd2Se3 -11.027; P2Se5 -0.267; NdSe2 -5.752; PSe -0.178.
ΔE = 6×(-5.752) + 2×(-0.178) − 3×(-11.027) − 1×(-0.267) ≈ -1.52 ± 0.7 eV

GaBr3 + 3 K = Ga + 3 KBr
Formation energies (eV): GaBr3 -3.87; K 0.00; Ga 0.00; KBr -4.01.
ΔE = 1×(0.00) + 3×(-4.01) − 1×(-3.87) − 3×(0.00) = -8.16 ± 0.14 eV

TbBr3 + Rh: no products of lower energy found


SnI2 + 2 K ⟶ Sn + 2 KI   -121 ± 2 kcal/mol
EuTe + Lu: no products of lower energy found
BeTe + Mg ⟶ Be + MgTe   -24 ± 3 kcal/mol
RuCl3 + 3 Li ⟶ Ru + 3 LiCl   -233 ± 3 kcal/mol
AcBr3 + CrBr3: no products of lower energy found
3 PdF4 + 4 Lu ⟶ 3 Pd + 4 LuF3   -1217 ± 9 kcal/mol
CrI3 + LaI3: no products of lower energy found
AcCl3 + ZnCl2: no products of lower energy found
SbCl3 + PbCl2: no products of lower energy found
AgI + PbI2: no products of lower energy found


## Crystal structure (±0.05 eV per atom)

SnH6CNI3
Space group P1 (No. 1), 48 atoms in the conventional cell
Cell: a = 8.710 Å, b = 8.722 Å, c = 12.325 Å, α = 90.26 °, β = 91.48 °, γ = 91.01 °
Sn ×1; neighbours 6 I at 2.99–3.30 Å
Sn ×1; neighbours 6 I at 3.01–3.27 Å
Sn ×1; neighbours 6 I at 3.00–3.31 Å
Sn ×1; neighbours 6 I at 3.00–3.29 Å
H ×1; neighbours 1 C at 1.08 Å
H ×1; neighbours 1 C at 1.09 Å
H ×1; neighbours 1 N at 1.03 Å
H ×1; neighbours 1 N at 1.02 Å
H ×1; neighbours 1 N at 1.03 Å
H ×1; neighbours 1 C at 1.09 Å
H ×1; neighbours 1 C at 1.09 Å
H ×1; neighbours 1 N at 1.03 Å
H ×1; neighbours 1 N at 1.02 Å
H ×1; neighbours 1 N at 1.02 Å
H ×1; neighbours 1 C at 1.09 Å
H ×1; neighbours 1 C at 1.09 Å
H ×1; neighbours 1 N at 1.02 Å
H ×1; neighbours 1 N at 1.02 Å
H ×1; neighbours 1 N at 1.03 Å
H ×1; neighbours 1 C at 1.09 Å
H ×1; neighbours 1 C at 1.09 Å
H ×1; neighbours 1 N at 1.02 Å
H ×1; neighbours 1 N at 1.02 Å
H ×1; neighbours 1 N at 1.03 Å
H ×1; neighbours 1 C at 1.09 Å
H ×1; neighbours 1 C at 1.09 Å
H ×1; neighbours 1 C at 1.09 Å
H ×1; neighbours 1 C at 1.09 Å
C ×1; neighbours 3 H at 1.09 Å, 1 N at 1.49 Å
C ×1; neighbours 3 H at 1.09 Å, 1 N at 1.49 Å
C ×1; neighbours 3 H at 1.09 Å, 1 N at 1.48 Å
C ×1; neighbours 3 H at 1.08 Å, 1 N at 1.49 Å
I ×1; neighbours 2 Sn at 2.99–3.31 Å
I ×1; neighbours 2 Sn at 3.01–3.29 Å
I ×1; neighbours 2 Sn at 3.00–3.30 Å
I ×1; neighbours 2 Sn at 3.00–3.27 Å
I ×1; neighbours 2 Sn at 3.01–3.18 Å
I ×1; neighbours 2 Sn at 3.00–3.21 Å
I ×1; neighbours 2 Sn at 3.07–3.16 Å
I ×1; neighbours 2 Sn at 3.02–3.23 Å
I ×1; neighbours 2 Sn at 3.03–3.22 Å
I ×1; neighbours 2 Sn at 3.02–3.26 Å
I ×1; neighbours 2 Sn at 3.07–3.15 Å
I ×1; neighbours 2 Sn at 3.01–3.21 Å
N ×1; neighbours 3 H at 1.02 Å, 1 C at 1.49 Å
N ×1; neighbours 3 H at 1.02 Å, 1 C at 1.49 Å
N ×1; neighbours 3 H at 1.02 Å, 1 C at 1.48 Å
N ×1; neighbours 3 H at 1.02 Å, 1 C at 1.49 Å
Volume 234.0 Å³ per formula unit, formation energy −4.55 eV per formula unit


## Lowest-energy products of mixtures of solids, 0 K

SnI4 + Co → CoI2 + SnI2   -33 ± 11 kJ/mol
Dy2S3 + 2 Nd → Dy + DyS + 2 NdS   -201 ± 20 kJ/mol
8 SnSe + 4 PdSe2 → 2 PdSe + Pd2Sn + 7 SnSe2   -74 ± 80 kJ/mol
3 PtI4 + 4 Sm → 3 Pt + 4 SmI3   -2163 ± 40 kJ/mol


SnI2 + GaI3: no products of lower energy found
TcBr4 + 2 Eu = Tc + 2 EuBr2   -284 ± 3 kcal/mol
WSe2 + 4 Na = W + 2 Na2Se   -132 ± 6 kcal/mol
4 CrCl3 + 3 Zr = 4 Cr + 3 ZrCl4   -180 ± 9 kcal/mol
ErN + Ho: no products of lower energy found
HfI4 + TlI3: no products of lower energy found
Li2S + RuS2: no products of lower energy found
AuBr3 + PBr5: no products of lower energy found


SnI4 + HgI2: no products of lower energy found
2 PF5 + 6 Fe ⟶ 5 FeF2 + FeP2   -476 ± 30 kJ/mol
CO2 + WO3: no products of lower energy found